Relaxed crystal structure (computed, machine-learned potential, ±0.05 eV/atom)

Rb3W
Space group Fm-3m (No. 225), 16 atoms in the conventional cell
Cell: a = 9.390 Å
Rb ×8 at 0.7500 0.7500 0.2500; neighbours 4 W at 4.07 Å, 10 Rb at 4.07–4.70 Å
Rb ×4 at 0.5000 0.0000 0.0000; neighbours 8 Rb at 4.07 Å, 6 W at 4.70 Å
W ×4 at 0.5000 0.0000 0.5000; neighbours 14 Rb at 4.07–4.70 Å
Volume 207.0 Å³ per formula unit, formation energy 1.532 eV/atom